Crystal structure (calculated, from a machine-learned potential, ±1.2 kcal/mol per atom)

### HoV2Fe10
Space group Immm (No. 71), 26 atoms in the conventional cell
Cell: a = 4.724 Å, b = 8.429 Å, c = 8.505 Å
Ho ×2 at 0.0000 0.5000 0.5000; neighbours 18 Fe at 3.00–3.22 Å, 2 V at 3.05 Å, 2 Ho at 4.72 Å
V ×4 at 0.5000 0.0000 0.6418; neighbours 1 V at 2.41 Å, 12 Fe at 2.58–2.91 Å, 1 Ho at 3.05 Å
Fe ×8 at 0.7500 0.2500 0.2500; neighbours 8 Fe at 2.36–2.60 Å, 2 V at 2.58 Å, 2 Ho at 3.22 Å
Fe ×4 at 0.5000 0.2799 0.5000; neighbours 8 Fe at 2.45–2.68 Å, 2 V at 2.65 Å, 2 Ho at 3.00 Å
Fe ×4 at 0.0000 0.0000 0.2267; neighbours 8 Fe at 2.42–2.68 Å, 2 V at 2.61 Å, 2 Ho at 3.05 Å
Fe ×4 at 0.0000 0.8574 0.5000; neighbours 9 Fe at 2.40–2.63 Å, 4 V at 2.91 Å, 1 Ho at 3.01 Å
Volume 169.3 Å³ per formula unit, formation energy -4 kcal/mol